Crystal structures (calculated, from a machine-learned potential, ±5 kJ/mol per atom)

### HoFeGe2
Space group P2_1/m (No. 11), 8 atoms in the conventional cell
Cell: a = 4.338 Å, b = 4.128 Å, c = 8.074 Å, β = 103.57 °
Ho ×2; neighbours 10 Ge at 2.96–3.46 Å, 5 Fe at 3.06–3.56 Å, 6 Ho at 3.91–4.34 Å
Fe ×2; neighbours 5 Ge at 2.26–2.41 Å, 2 Fe at 3.06 Å, 5 Ho at 3.06–3.56 Å
Ge ×2; neighbours 1 Fe at 2.29 Å, 2 Ge at 2.61 Å, 6 Ho at 3.08–3.46 Å
Ge ×2; neighbours 4 Fe at 2.26–2.41 Å, 2 Ge at 2.60 Å, 4 Ho at 2.96–3.36 Å
Volume 70.3 Å³ per formula unit, formation energy -215 kJ/mol

### HoFe6Ge6
Space group Cmcm (No. 63), 52 atoms in the conventional cell
Cell: a = 8.119 Å, b = 17.597 Å, c = 5.097 Å
Ho ×4; neighbours 8 Ge at 2.81–2.98 Å, 12 Fe at 3.23–3.28 Å
Fe ×8; neighbours 6 Ge at 2.50–2.67 Å, 4 Fe at 2.54 Å, 2 Ho at 3.23 Å
Fe ×8; neighbours 6 Ge at 2.50–2.65 Å, 4 Fe at 2.54 Å, 2 Ho at 3.28 Å
Fe ×8; neighbours 6 Ge at 2.47–2.66 Å, 4 Fe at 2.54 Å, 2 Ho at 3.26 Å
Ge ×4; neighbours 6 Fe at 2.51 Å, 3 Ho at 2.96–2.98 Å
Ge ×4; neighbours 6 Fe at 2.50 Å
Ge ×4; neighbours 6 Fe at 2.50–2.53 Å, 2 Ho at 2.94 Å
Ge ×4; neighbours 6 Fe at 2.47–2.52 Å, 1 Ho at 2.95 Å
Ge ×8; neighbours 1 Ge at 2.49 Å, 6 Fe at 2.65 Å, 1 Ho at 2.81 Å
Volume 182.1 Å³ per formula unit, formation energy -342 kJ/mol

### Ho3Fe4Ge4
Space group Immm (No. 71), 22 atoms in the conventional cell
Cell: a = 4.130 Å, b = 6.765 Å, c = 13.444 Å
Ho ×4; neighbours 8 Ge at 2.91–3.62 Å, 6 Fe at 2.93–3.06 Å, 5 Ho at 3.39–4.13 Å
Ho ×2; neighbours 6 Ge at 2.92–2.98 Å, 8 Fe at 3.38 Å, 6 Ho at 3.78–4.13 Å
Fe ×8; neighbours 3 Fe at 2.47–3.00 Å, 4 Ge at 2.48–2.55 Å, 5 Ho at 2.93–3.38 Å
Ge ×4; neighbours 6 Fe at 2.48–2.55 Å, 5 Ho at 2.91–3.62 Å
Ge ×4; neighbours 2 Fe at 2.52 Å, 1 Ge at 2.65 Å, 6 Ho at 2.92–2.98 Å
Volume 187.8 Å³ per formula unit, formation energy -599 kJ/mol

### HoFeGe2O7
Space group C2/m (No. 12), 44 atoms in the conventional cell
Cell: a = 10.733 Å, b = 8.429 Å, c = 6.693 Å, β = 117.99 °
Ho ×4; neighbours 8 O at 2.21–2.99 Å
Fe ×4; neighbours 6 O at 1.97–2.11 Å
Ge ×4; neighbours 4 O at 1.75–1.77 Å
Ge ×4; neighbours 4 O at 1.72–1.80 Å
O ×4; neighbours 2 Ge at 1.77–1.80 Å, 2 Ho at 2.99 Å
O ×4; neighbours 1 Ge at 1.76 Å, 2 Fe at 2.11 Å
O ×4; neighbours 1 Ge at 1.72 Å, 2 Ho at 2.22 Å
O ×8; neighbours 1 Ge at 1.75 Å, 1 Fe at 2.00 Å, 1 Ho at 2.41 Å
O ×8; neighbours 1 Ge at 1.74 Å, 1 Fe at 1.97 Å, 1 Ho at 2.21 Å
Volume 133.7 Å³ per formula unit, formation energy -2553 kJ/mol

### LaFe2Ge2
Space group I4/mmm (No. 139), 10 atoms in the conventional cell
Cell: a = 4.067 Å, c = 10.837 Å
La ×2; neighbours 8 Ge at 3.17 Å, 8 Fe at 3.39 Å, 4 La at 4.07 Å
Fe ×4; neighbours 4 Ge at 2.46 Å, 4 Fe at 2.88 Å, 4 La at 3.39 Å
Ge ×4; neighbours 4 Fe at 2.46 Å, 1 Ge at 2.65 Å, 4 La at 3.17 Å
Volume 89.6 Å³ per formula unit, formation energy -242 kJ/mol
Same arrangement of atoms: HfCo2Si2, LaZn2Al2, YCr2Si2, EuZn2Al2

### La5FeGe3
Space group P6_3/mcm (No. 193), 18 atoms in the conventional cell
Cell: a = 9.166 Å, c = 6.792 Å
La ×6; neighbours 2 Fe at 2.94 Å, 5 Ge at 3.13–3.58 Å, 10 La at 3.83–4.16 Å
La ×4; neighbours 6 Ge at 3.31 Å, 8 La at 3.40–3.83 Å
Fe ×2; neighbours 6 La at 2.94 Å, 2 Fe at 3.40 Å
Ge ×6; neighbours 9 La at 3.13–3.58 Å
Volume 247.1 Å³ per formula unit, formation energy -417 kJ/mol
Same arrangement of atoms: Ce5AgSn3